Crystal structures (computed, from a machine-learned potential, ±1.2 kcal/mol per atom)

MgTi
Space group Amm2 (No. 38), 12 atoms in the conventional cell
Cell: a = 4.884 Å, b = 3.008 Å, c = 15.936 Å
Mg ×2 at 0.5000 0.0000 0.6630
Mg ×2 at 0.0000 0.0000 0.8905
Mg ×2 at 0.0000 0.5000 0.7239
Ti ×2 at 0.5000 0.0000 0.9955
Ti ×2 at 0.5000 0.5000 0.8461
Ti ×2 at 0.0000 0.0000 0.5477
Volume 39.0 Å³ per formula unit, formation energy 8 kcal/mol

VH10SO10
Space group P2_1/c (No. 14), 88 atoms in the conventional cell
Cell: a = 6.974 Å, b = 9.725 Å, c = 12.808 Å, β = 112.04 °
V ×4 at 0.1664 0.7252 0.8506
H ×4 at 0.3206 0.8114 0.5939
H ×4 at 0.2633 0.6580 0.5598
H ×4 at 0.1226 0.9907 0.8548
H ×4 at 0.9142 0.9347 0.8677
H ×4 at 0.8765 0.6486 0.9295
H ×4 at 0.8084 0.6044 0.7989
H ×4 at 0.4081 0.5149 0.8535
H ×4 at 0.2795 0.4713 0.9253
H ×4 at 0.8811 0.7696 0.5903
H ×4 at 0.6618 0.7606 0.4941
S ×4 at 0.4898 0.9476 0.8277
O ×4 at 0.0796 0.7021 0.7173
O ×4 at 0.2436 0.7481 0.0311
O ×4 at 0.4371 0.8179 0.8756
O ×4 at 0.0384 0.9103 0.8528
O ×4 at 0.9254 0.6267 0.8685
O ×4 at 0.3332 0.5522 0.8988
O ×4 at 0.4645 0.9221 0.7104
O ×4 at 0.7051 0.9807 0.8968
O ×4 at 0.3507 0.0578 0.8337
O ×4 at 0.7806 0.8206 0.5287
Volume 201.3 Å³ per formula unit, formation energy -713 kcal/mol

LaRu2Al2B
Space group P4/mmm (No. 123), 6 atoms in the conventional cell
Cell: a = 4.200 Å, c = 5.636 Å
La ×1 at 0.5000 0.5000 0.5000
Al ×2 at 0.0000 0.0000 0.7465
B ×1 at 0.5000 0.5000 0.0000
Ru ×2 at 0.0000 0.5000 0.0000
Volume 99.4 Å³ per formula unit, formation energy -87 kcal/mol

La5NSe6
Space group Cc (No. 9), 192 atoms in the conventional cell
Cell: a = 51.637 Å, b = 12.660 Å, c = 7.795 Å, β = 90.94 °
La ×4 at 0.4467 0.2002 0.6982
La ×4 at 0.0549 0.6944 0.8132
La ×4 at 0.2241 0.0780 0.7841
La ×4 at 0.2760 0.5776 0.7177
La ×4 at 0.2942 0.2539 0.6361
La ×4 at 0.2061 0.7553 0.8650
La ×4 at 0.0750 0.0576 0.6474
La ×4 at 0.4251 0.5560 0.8514
La ×4 at 0.3554 0.0759 0.5369
La ×4 at 0.1452 0.5761 0.9671
La ×4 at 0.2056 0.3633 0.8299
La ×4 at 0.2947 0.8624 0.6721
La ×4 at 0.1556 0.1427 0.6328
La ×4 at 0.3446 0.6428 0.8713
La ×4 at 0.0824 0.3738 0.8117
La ×4 at 0.4175 0.8690 0.6867
La ×4 at 0.3658 0.3064 0.8386
La ×4 at 0.1337 0.8061 0.6667
La ×4 at 0.0007 0.4285 0.7784
La ×4 at 0.0093 0.1268 0.9744
Se ×4 at 0.3122 0.4247 0.9026
Se ×4 at 0.1870 0.9261 0.5978
Se ×4 at 0.3145 0.0558 0.8293
Se ×4 at 0.1854 0.5570 0.6744
Se ×4 at 0.4217 0.3252 0.9793
Se ×4 at 0.0748 0.8257 0.5180
Se ×4 at 0.2439 0.4087 0.5303
Se ×4 at 0.2555 0.9080 0.9700
Se ×4 at 0.4591 0.0255 0.9906
Se ×4 at 0.0461 0.4986 0.5282
Se ×4 at 0.0030 0.6709 0.6720
Se ×4 at 0.4629 0.4377 0.6568
Se ×4 at 0.0359 0.9335 0.8373
Se ×4 at 0.0346 0.2460 0.6808
Se ×4 at 0.4641 0.7461 0.8195
Se ×4 at 0.3945 0.0697 0.8296
Se ×4 at 0.1065 0.5749 0.6740
Se ×4 at 0.1215 0.0029 0.8807
Se ×4 at 0.3773 0.5013 0.6227
Se ×4 at 0.2495 0.2492 0.0041
Se ×4 at 0.1449 0.3350 0.8392
Se ×4 at 0.3549 0.8346 0.6639
Se ×4 at 0.1014 0.2486 0.5171
Se ×4 at 0.3995 0.7508 0.9910
N ×4 at 0.1999 0.2111 0.6672
N ×4 at 0.2999 0.7102 0.8348
N ×4 at 0.3396 0.2469 0.6119
N ×4 at 0.1600 0.7490 0.8888
Volume 318.5 Å³ per formula unit, formation energy -613 kcal/mol

Na4Be2SnH4Si6O20
Space group C2/c (No. 15), 148 atoms in the conventional cell
Cell: a = 20.536 Å, b = 7.392 Å, c = 11.950 Å, β = 117.30 °
Na ×8 at 0.2571 0.9419 0.7327
Na ×8 at 0.4466 0.7667 0.8005
Be ×4 at 0.0000 0.6059 0.7500
Be ×4 at 0.5000 0.4212 0.7500
Si ×8 at 0.1022 0.5571 0.9994
Si ×8 at 0.1175 0.7403 0.6972
Si ×8 at 0.3959 0.5359 0.0060
Sn ×4 at 0.2500 0.7500 0.0000
H ×8 at 0.3115 0.6548 0.5995
H ×8 at 0.3151 0.8605 0.5839
O ×8 at 0.4566 0.9798 0.6323
O ×8 at 0.3180 0.5457 0.0093
O ×8 at 0.2004 0.7200 0.8089
O ×8 at 0.4603 0.5461 0.6304
O ×8 at 0.4165 0.7367 0.9730
O ×8 at 0.1858 0.5534 0.0196
O ×8 at 0.3182 0.7686 0.6450
O ×8 at 0.0554 0.7631 0.7414
O ×8 at 0.1013 0.5549 0.6163
O ×8 at 0.1200 0.9155 0.6182
Volume 403.0 Å³ per formula unit, formation energy -2241 kcal/mol

FeSO7
Space group P2_1 (No. 4), 18 atoms in the conventional cell
Cell: a = 4.367 Å, b = 5.844 Å, c = 9.618 Å, β = 92.13 °
Fe ×2 at 0.0059 0.5124 0.5028
S ×2 at 0.5636 0.2576 0.6892
O ×2 at 0.7478 0.4664 0.6592
O ×2 at 0.2509 0.5492 0.3427
O ×2 at 0.4606 0.2549 0.8261
O ×2 at 0.3002 0.2582 0.5807
O ×2 at 0.1618 0.7552 0.5814
O ×2 at 0.7741 0.2572 0.1162
O ×2 at 0.0057 0.6890 0.9429
Volume 122.6 Å³ per formula unit, formation energy -210 kcal/mol

Rb3Pb3Bi7I10O10
Space group P1 (No. 1), 33 atoms in the conventional cell
Cell: a = 7.311 Å, b = 8.902 Å, c = 16.537 Å, α = 104.79 °, β = 90.26 °, γ = 94.34 °
Rb ×1 at 0.1779 0.9266 0.5812
Rb ×1 at 0.0144 0.8865 0.2194
Rb ×1 at 0.4704 0.6403 0.3260
Bi ×1 at 0.9230 0.1473 0.0008
Bi ×1 at 0.4955 0.0149 0.0131
Bi ×1 at 0.5002 0.9719 0.7950
Bi ×1 at 0.4534 0.6793 0.8538
Bi ×1 at 0.5362 0.6596 0.6119
Bi ×1 at 0.1642 0.4525 0.4763
Bi ×1 at 0.6991 0.5665 0.0443
Pb ×1 at 0.9625 0.7022 0.7895
Pb ×1 at 0.4141 0.1076 0.4241
Pb ×1 at 0.7713 0.3698 0.1938
I ×1 at 0.7548 0.4058 0.8167
I ×1 at 0.3398 0.3944 0.9863
I ×1 at 0.0734 0.0664 0.7975
I ×1 at 0.0615 0.7791 0.9807
I ×1 at 0.6948 0.9562 0.5834
I ×1 at 0.2675 0.3580 0.6401
I ×1 at 0.9781 0.6620 0.3733
I ×1 at 0.8216 0.1655 0.4059
I ×1 at 0.5424 0.9879 0.2078
I ×1 at 0.1670 0.2731 0.1914
O ×1 at 0.5631 0.7821 0.9753
O ×1 at 0.6795 0.0761 0.9270
O ×1 at 0.3582 0.7836 0.6912
O ×1 at 0.6779 0.7647 0.7842
O ×1 at 0.3463 0.3262 0.4008
O ×1 at 0.3573 0.6458 0.5103
O ×1 at 0.7024 0.6054 0.1720
O ×1 at 0.3828 0.9430 0.2970
O ×1 at 0.7362 0.0825 0.0912
O ×1 at 0.8318 0.3671 0.0573
Volume 1037.3 Å³ per formula unit, formation energy -680 kcal/mol

Sc2CuAl
Space group Fm-3m (No. 225), 16 atoms in the conventional cell
Cell: a = 6.654 Å
Sc ×8 at 0.7500 0.7500 0.2500
Al ×4 at 0.5000 0.5000 0.5000
Cu ×4 at 0.5000 0.0000 0.5000
Volume 73.7 Å³ per formula unit, formation energy -32 kcal/mol
Same arrangement of atoms: Pr2ZnIn, Pm2RuZn, LiMg2Si, Nd2AgTl